## Crystal structure (calculated, ±0.03 eV/atom)

KLaInBiO6
Space group F-43m (No. 216), 40 atoms in the conventional cell
Cell: a = 8.242 Å
K ×4 at 0.5000 0.0000 0.0000; neighbours 12 O at 2.91 Å
La ×4 at 0.5000 0.5000 0.0000; neighbours 12 O at 2.91 Å
In ×4 at 0.2500 0.7500 0.2500; neighbours 6 O at 2.09 Å
Bi ×4 at 0.2500 0.7500 0.7500; neighbours 6 O at 2.03 Å
O ×24 at 0.4969 0.7500 0.7500; neighbours 1 Bi at 2.03 Å, 1 In at 2.09 Å, 2 K at 2.91 Å, 2 La at 2.91 Å
Volume 140.0 Å³ per formula unit, formation energy -1.928 eV/atom
Same arrangement of atoms: NdEuFeHfO6, BaEuCrBiO6, NaPrHfNbO6, BaSrDySbO6